Crystal structures (calculated, from a machine-learned potential, ±0.03 eV/atom)

### ZnN2O6
Space group Pa-3 (No. 205), 36 atoms in the conventional cell
Cell: a = 7.438 Å
Zn ×4 at 0.0000 0.0000 0.0000; neighbours 6 O at 2.11 Å
N ×8 at 0.1764 0.6764 0.8236; neighbours 3 O at 1.25 Å
O ×24 at 0.0546 0.7090 0.3161; neighbours 1 N at 1.25 Å, 1 Zn at 2.11 Å
Volume 102.9 Å³ per formula unit, formation energy -0.593 eV/atom

---

### Zr32N17O39
Space group P1 (No. 1), 88 atoms in the conventional cell
Cell: a = 8.778 Å, b = 8.779 Å, c = 14.355 Å, α = 90.03 °, β = 90.08 °, γ = 110.04 °
Zr: neighbours 2 to 8 O at 2.11–2.32 Å, 0 to 4 N at 2.07–2.29 Å
N: neighbours 4 Zr at 2.07–2.29 Å
O: neighbours 4 Zr at 2.11–2.32 Å
Volume 1039.2 Å³ per formula unit, formation energy -3.063 eV/atom

---

### Zr7N4O8
Space group P-1 (No. 2), 19 atoms in the conventional cell
Cell: a = 6.133 Å, b = 6.181 Å, c = 6.388 Å, α = 100.30 °, β = 99.71 °, γ = 99.21 °
Zr ×2 at 0.2826 0.1281 0.6166; neighbours 4 O at 2.10–2.41 Å, 3 N at 2.17–2.27 Å
Zr ×1 at 0.0000 0.0000 0.0000; neighbours 4 O at 2.06–2.12 Å, 2 N at 2.15 Å
Zr ×2 at 0.8429 0.3862 0.6780; neighbours 2 N at 2.06–2.08 Å, 5 O at 2.12–2.81 Å
Zr ×2 at 0.6044 0.3206 0.1325; neighbours 5 O at 2.11–2.55 Å, 2 N at 2.12–2.15 Å
N ×2 at 0.9297 0.0744 0.6825; neighbours 4 Zr at 2.08–2.26 Å
N ×2 at 0.5668 0.4081 0.8186; neighbours 4 Zr at 2.06–2.27 Å
O ×2 at 0.3236 0.0777 0.9480; neighbours 4 Zr at 2.06–2.55 Å
O ×2 at 0.5742 0.1703 0.4086; neighbours 4 Zr at 2.16–2.41 Å
O ×2 at 0.9450 0.3277 0.1073; neighbours 4 Zr at 2.12–2.81 Å
O ×2 at 0.1831 0.4301 0.5730; neighbours 4 Zr at 2.10–2.29 Å
Volume 230.3 Å³ per formula unit, formation energy -2.998 eV/atom

---

### Zr2N2O
Space group P1 (No. 1), 40 atoms in the conventional cell
Cell: a = 8.150 Å, b = 9.227 Å, c = 9.395 Å, α = 118.68 °, β = 101.09 °, γ = 102.39 °
Zr ×1 at 0.9919 0.9420 0.4801; neighbours 3 N at 1.97–2.20 Å, 2 O at 2.05–2.06 Å
Zr ×1 at 0.5358 0.2432 0.7718; neighbours 3 N at 1.99–2.26 Å, 3 O at 2.08–2.67 Å
Zr ×1 at 0.2821 0.4804 0.1966; neighbours 4 N at 2.02–2.18 Å, 1 O at 2.42 Å
Zr ×1 at 0.2439 0.7654 0.5772; neighbours 4 N at 1.98–2.20 Å, 2 O at 2.18–2.91 Å
Zr ×1 at 0.9672 0.1996 0.2024; neighbours 4 N at 2.02–2.16 Å, 1 O at 2.23 Å
Zr ×1 at 0.6372 0.7954 0.5330; neighbours 2 O at 2.14–2.20 Å, 4 N at 2.15–2.21 Å
Zr ×1 at 0.2239 0.6486 0.8386; neighbours 4 N at 2.11–2.30 Å, 2 O at 2.16–2.21 Å
Zr ×1 at 0.2285 0.3045 0.5432; neighbours 3 N at 2.07–2.13 Å, 3 O at 2.13–2.32 Å
Zr ×1 at 0.5606 0.3887 0.4275; neighbours 4 N at 2.03–2.36 Å, 2 O at 2.22–2.32 Å
Zr ×1 at 0.5464 0.0082 0.9688; neighbours 2 O at 2.01–2.03 Å, 4 N at 2.15–2.74 Å
Zr ×1 at 0.7754 0.4728 0.2020; neighbours 5 N at 2.11–2.31 Å, 1 O at 2.22 Å
Zr ×1 at 0.9533 0.4313 0.9105; neighbours 4 N at 2.08–2.24 Å, 2 O at 2.23–2.25 Å
Zr ×1 at 0.9638 0.8577 0.8198; neighbours 2 O at 2.02–2.19 Å, 3 N at 2.08–2.19 Å
Zr ×1 at 0.6783 0.6536 0.8824; neighbours 5 N at 2.08–2.42 Å, 1 O at 2.42 Å
Zr ×1 at 0.7919 0.1763 0.4732; neighbours 4 N at 2.09–2.30 Å, 2 O at 2.19–2.25 Å
Zr ×1 at 0.4545 0.8340 0.2310; neighbours 4 N at 2.03–2.25 Å, 1 O at 2.03 Å
N ×1 at 0.9893 0.0992 0.3662; neighbours 4 Zr at 2.07–2.18 Å
N ×1 at 0.9905 0.3704 0.1087; neighbours 4 Zr at 2.14–2.29 Å
N ×1 at 0.2433 0.8853 0.8440; neighbours 4 Zr at 2.13–2.27 Å
N ×1 at 0.2252 0.5517 0.5852; neighbours 3 Zr at 1.98–2.13 Å
N ×1 at 0.7444 0.2126 0.6968; neighbours 3 Zr at 1.99–2.09 Å
N ×1 at 0.5625 0.5236 0.3087; neighbours 4 Zr at 2.03–2.21 Å
N ×1 at 0.3690 0.7408 0.3878; neighbours 4 Zr at 2.03–2.18 Å
N ×1 at 0.9886 0.7024 0.4085; neighbours 3 Zr at 1.97–2.12 Å
N ×1 at 0.5004 0.7827 0.9910; neighbours 4 Zr at 2.13–2.20 Å
N ×1 at 0.8210 0.9608 0.9833; neighbours 4 Zr at 2.02–2.42 Å
N ×1 at 0.7611 0.2835 0.2971; neighbours 5 Zr at 2.16–2.74 Å
N ×1 at 0.7219 0.6522 0.6473; neighbours 4 Zr at 2.08–2.30 Å
N ×1 at 0.5020 0.4074 0.6715; neighbours 4 Zr at 2.07–2.36 Å
N ×1 at 0.2508 0.5628 0.0318; neighbours 4 Zr at 2.02–2.30 Å
N ×1 at 0.7391 0.5089 0.9907; neighbours 4 Zr at 2.11–2.26 Å
N ×1 at 0.7066 0.8947 0.3773; neighbours 4 Zr at 2.03–2.20 Å
O ×1 at 0.9176 0.9708 0.6857; neighbours 3 Zr at 2.02–2.20 Å
O ×1 at 0.5051 0.0967 0.3438; neighbours 3 Zr at 2.03–2.32 Å
O ×1 at 0.2588 0.0997 0.6121; neighbours 4 Zr at 2.06–2.91 Å
O ×1 at 0.0550 0.3652 0.6891; neighbours 4 Zr at 2.13–2.25 Å
O ×1 at 0.2655 0.2910 0.3073; neighbours 4 Zr at 2.22–2.42 Å
O ×1 at 0.5254 0.9311 0.7240; neighbours 4 Zr at 2.01–2.67 Å
O ×1 at 0.5416 0.2376 0.9917; neighbours 3 Zr at 2.03–2.22 Å
O ×1 at 0.9808 0.6673 0.8925; neighbours 4 Zr at 2.16–2.42 Å
Volume 71.0 Å³ per formula unit, formation energy -2.015 eV/atom

---

### ZrN2O9
Space group P1 (No. 1), 48 atoms in the conventional cell
Cell: a = 7.699 Å, b = 9.064 Å, c = 10.925 Å, α = 80.20 °, β = 72.77 °, γ = 81.53 °
Zr ×1 at 0.0265 0.9119 0.1644; neighbours 8 O at 2.10–2.24 Å
Zr ×1 at 0.0209 0.1002 0.8207; neighbours 8 O at 2.09–2.23 Å
Zr ×1 at 0.6303 0.1546 0.3659; neighbours 8 O at 2.10–2.24 Å
Zr ×1 at 0.3793 0.8389 0.6021; neighbours 8 O at 2.10–2.24 Å
N ×1 at 0.3797 0.8609 0.1476; neighbours 3 O at 1.19–1.30 Å
N ×1 at 0.6592 0.1246 0.8894; neighbours 3 O at 1.19–1.30 Å
N ×1 at 0.9084 0.6632 0.3070; neighbours 3 O at 1.18–1.30 Å
N ×1 at 0.0669 0.3776 0.7091; neighbours 3 O at 1.18–1.30 Å
N ×1 at 0.5188 0.3748 0.2085; neighbours 3 O at 1.18–1.30 Å
N ×1 at 0.4514 0.6428 0.7922; neighbours 3 O at 1.18–1.30 Å
N ×1 at 0.5949 0.2952 0.5667; neighbours 3 O at 1.19–1.29 Å
N ×1 at 0.3330 0.6571 0.4521; neighbours 3 O at 1.19–1.29 Å
O ×1 at 0.8588 0.5656 0.9457; neighbours 1 O at 1.21 Å
O ×1 at 0.1834 0.3143 0.0674; neighbours 1 O at 1.21 Å
O ×1 at 0.8418 0.6972 0.9032; neighbours 1 O at 1.21 Å
O ×1 at 0.0867 0.3945 0.1436; neighbours 1 O at 1.21 Å
O ×1 at 0.0222 0.9190 0.9709; neighbours 1 O at 1.53 Å, 2 Zr at 2.11 Å
O ×1 at 0.1171 0.0493 0.9846; neighbours 1 O at 1.53 Å, 2 Zr at 2.09–2.12 Å
O ×1 at 0.9059 0.0961 0.2659; neighbours 1 O at 1.53 Å, 2 Zr at 2.11 Å
O ×1 at 0.1308 0.9705 0.6682; neighbours 1 O at 1.53 Å, 2 Zr at 2.10 Å
O ×1 at 0.7755 0.0485 0.2018; neighbours 1 O at 1.53 Å, 2 Zr at 2.10 Å
O ×1 at 0.2838 0.0248 0.7063; neighbours 1 O at 1.53 Å, 2 Zr at 2.11 Å
O ×1 at 0.6111 0.9455 0.4903; neighbours 1 O at 1.52 Å, 2 Zr at 2.10–2.13 Å
O ×1 at 0.4596 0.9805 0.4229; neighbours 1 O at 1.52 Å, 2 Zr at 2.10–2.13 Å
O ×1 at 0.2669 0.9582 0.2143; neighbours 1 N at 1.30 Å, 1 Zr at 2.19 Å
O ×1 at 0.7628 0.0422 0.8043; neighbours 1 N at 1.30 Å, 1 Zr at 2.19 Å
O ×1 at 0.3007 0.7826 0.0967; neighbours 1 N at 1.28 Å, 1 Zr at 2.24 Å
O ×1 at 0.7504 0.1975 0.9362; neighbours 1 N at 1.29 Å, 1 Zr at 2.23 Å
O ×1 at 0.5400 0.8470 0.1352; neighbours 1 N at 1.19 Å
O ×1 at 0.4971 0.1308 0.9206; neighbours 1 N at 1.19 Å
O ×1 at 0.9627 0.7660 0.3515; neighbours 1 N at 1.29 Å, 1 Zr at 2.20 Å
O ×1 at 0.9905 0.2877 0.6670; neighbours 1 N at 1.28 Å, 1 Zr at 2.22 Å
O ×1 at 0.9101 0.7010 0.1863; neighbours 1 N at 1.30 Å, 1 Zr at 2.18 Å
O ×1 at 0.1169 0.3169 0.8114; neighbours 1 N at 1.30 Å, 1 Zr at 2.17 Å
O ×1 at 0.8629 0.5479 0.3686; neighbours 1 N at 1.18 Å
O ×1 at 0.0892 0.5030 0.6602; neighbours 1 N at 1.18 Å
O ×1 at 0.6660 0.3733 0.2423; neighbours 1 N at 1.29 Å, 1 Zr at 2.20 Å
O ×1 at 0.2901 0.6730 0.7751; neighbours 1 N at 1.29 Å, 1 Zr at 2.21 Å
O ×1 at 0.4302 0.2586 0.2647; neighbours 1 N at 1.30 Å, 1 Zr at 2.17 Å
O ×1 at 0.5694 0.7265 0.7099; neighbours 1 N at 1.30 Å, 1 Zr at 2.18 Å
O ×1 at 0.4691 0.4706 0.1347; neighbours 1 N at 1.18 Å
O ×1 at 0.4887 0.5495 0.8727; neighbours 1 N at 1.18 Å
O ×1 at 0.7480 0.2340 0.4997; neighbours 1 N at 1.29 Å, 1 Zr at 2.19 Å
O ×1 at 0.2112 0.7594 0.5028; neighbours 1 N at 1.29 Å, 1 Zr at 2.18 Å
O ×1 at 0.4586 0.2846 0.5238; neighbours 1 N at 1.29 Å, 1 Zr at 2.24 Å
O ×1 at 0.4793 0.6437 0.4892; neighbours 1 N at 1.29 Å, 1 Zr at 2.24 Å
O ×1 at 0.5806 0.3542 0.6589; neighbours 1 N at 1.19 Å
O ×1 at 0.3128 0.5837 0.3778; neighbours 1 N at 1.19 Å
Volume 178.4 Å³ per formula unit, formation energy -0.954 eV/atom

---

### Zr2N2O
Space group P1 (No. 1), 40 atoms in the conventional cell
Cell: a = 8.733 Å, b = 8.740 Å, c = 8.756 Å, α = 109.42 °, β = 109.41 °, γ = 109.44 °
Zr ×1 at 0.5129 0.4987 0.5007; neighbours 3 N at 2.09–2.13 Å, 3 O at 2.19–2.24 Å
Zr ×1 at 0.2131 0.7573 0.4649; neighbours 3 N at 2.07–2.18 Å, 3 O at 2.16–2.22 Å
Zr ×1 at 0.9647 0.2149 0.2580; neighbours 3 N at 2.10–2.16 Å, 3 O at 2.15–2.22 Å
Zr ×1 at 0.4697 0.7203 0.2477; neighbours 4 N at 2.10–2.17 Å, 2 O at 2.31–2.35 Å
Zr ×1 at 0.2914 0.2481 0.0342; neighbours 3 N at 2.07–2.19 Å, 3 O at 2.15–2.22 Å
Zr ×1 at 0.2525 0.0300 0.2863; neighbours 5 N at 2.13–2.23 Å, 1 O at 2.33 Å
Zr ×1 at 0.2457 0.5344 0.7848; neighbours 3 N at 2.12–2.20 Å, 3 O at 2.14–2.18 Å
Zr ×1 at 0.7477 0.9660 0.7082; neighbours 3 N at 2.10–2.22 Å, 3 O at 2.14–2.19 Å
Zr ×1 at 0.5003 0.0076 0.0118; neighbours 4 N at 2.10–2.22 Å, 2 O at 2.22–2.26 Å
Zr ×1 at 0.9917 0.5047 0.9952; neighbours 4 N at 2.10–2.20 Å, 2 O at 2.21–2.26 Å
Zr ×1 at 0.7444 0.4649 0.2151; neighbours 5 N at 2.13–2.24 Å, 1 O at 2.31 Å
Zr ×1 at 0.9984 0.9951 0.4889; neighbours 5 N at 2.12–2.21 Å, 1 O at 2.28 Å
Zr ×1 at 0.7178 0.7507 0.9683; neighbours 4 N at 2.11–2.18 Å, 2 O at 2.24 Å
Zr ×1 at 0.5387 0.2822 0.7500; neighbours 5 N at 2.13–2.23 Å, 1 O at 2.23 Å
Zr ×1 at 0.0282 0.7803 0.7492; neighbours 4 N at 2.11–2.17 Å, 2 O at 2.29–2.32 Å
Zr ×1 at 0.7864 0.2497 0.5361; neighbours 6 N at 2.16–2.26 Å
N ×1 at 0.7706 0.7306 0.7379; neighbours 4 Zr at 2.11–2.22 Å
N ×1 at 0.5388 0.5100 0.2711; neighbours 4 Zr at 2.13–2.19 Å
N ×1 at 0.5078 0.7665 0.0393; neighbours 4 Zr at 2.10–2.22 Å
N ×1 at 0.2410 0.7689 0.2299; neighbours 4 Zr at 2.13–2.20 Å
N ×1 at 0.9583 0.7256 0.4699; neighbours 4 Zr at 2.15–2.20 Å
N ×1 at 0.7289 0.2369 0.2694; neighbours 4 Zr at 2.10–2.17 Å
N ×1 at 0.0519 0.2743 0.5347; neighbours 4 Zr at 2.10–2.26 Å
N ×1 at 0.7636 0.2277 0.7791; neighbours 4 Zr at 2.10–2.26 Å
N ×1 at 0.9664 0.9590 0.2259; neighbours 4 Zr at 2.12–2.19 Å
N ×1 at 0.2580 0.9897 0.0308; neighbours 4 Zr at 2.14–2.17 Å
N ×1 at 0.4831 0.2239 0.9525; neighbours 4 Zr at 2.07–2.24 Å
N ×1 at 0.7722 0.5459 0.0113; neighbours 4 Zr at 2.10–2.23 Å
N ×1 at 0.9958 0.5372 0.7657; neighbours 4 Zr at 2.11–2.20 Å
N ×1 at 0.7263 0.9637 0.4585; neighbours 4 Zr at 2.10–2.21 Å
N ×1 at 0.2719 0.0309 0.5467; neighbours 4 Zr at 2.07–2.23 Å
N ×1 at 0.5333 0.2643 0.4882; neighbours 4 Zr at 2.09–2.23 Å
O ×1 at 0.2788 0.7593 0.7262; neighbours 4 Zr at 2.15–2.32 Å
O ×1 at 0.2279 0.2801 0.2647; neighbours 4 Zr at 2.15–2.33 Å
O ×1 at 0.4643 0.7386 0.5195; neighbours 4 Zr at 2.15–2.35 Å
O ×1 at 0.0326 0.0514 0.7747; neighbours 4 Zr at 2.14–2.29 Å
O ×1 at 0.7360 0.0116 0.9649; neighbours 4 Zr at 2.19–2.24 Å
O ×1 at 0.2215 0.4466 0.9812; neighbours 4 Zr at 2.14–2.31 Å
O ×1 at 0.0139 0.4631 0.2358; neighbours 4 Zr at 2.16–2.31 Å
O ×1 at 0.4535 0.4893 0.7229; neighbours 4 Zr at 2.18–2.26 Å
Volume 64.4 Å³ per formula unit, formation energy -2.311 eV/atom

* * *

Crystal structures (±1.2 kcal/mol per atom)

NO
Space group P2_1/c (No. 14), 8 atoms in the conventional cell
Cell: a = 6.361 Å, b = 4.265 Å, c = 6.456 Å, β = 117.47 °
N ×4 at 0.2194 0.1067 0.2777; neighbours 1 O at 1.15 Å
O ×4 at 0.2766 0.8985 0.2022; neighbours 1 N at 1.15 Å
Volume 38.9 Å³ per formula unit, formation energy 21 kcal/mol

CsMnSe2
Space group I-4m2 (No. 119), 8 atoms in the conventional cell
Cell: a = 3.935 Å, c = 15.195 Å
Cs ×2 at 0.0000 0.0000 0.0000; neighbours 8 Se at 3.62 Å
Mn ×2 at 0.5000 0.0000 0.2500; neighbours 4 Se at 2.47 Å
Se ×4 at 0.0000 0.0000 0.3481; neighbours 2 Mn at 2.47 Å, 4 Cs at 3.62 Å
Volume 117.7 Å³ per formula unit, formation energy -87 kcal/mol

Ca4Ga3FeO10
Space group P2_1/c (No. 14), 36 atoms in the conventional cell
Cell: a = 5.581 Å, b = 5.363 Å, c = 15.591 Å, β = 110.92 °
Ca ×4 at 0.8662 0.0189 0.3923; neighbours 8 O at 2.31–2.99 Å
Ca ×4 at 0.4185 0.9812 0.8920; neighbours 8 O at 2.30–3.00 Å
Ga ×4 at 0.8197 0.5491 0.2505; neighbours 4 O at 1.81–1.89 Å
Ga ×2 at 0.0000 0.5000 0.5000; neighbours 6 O at 1.93–2.10 Å
Fe ×2 at 0.5000 0.5000 0.0000; neighbours 6 O at 1.96–2.12 Å
O ×4 at 0.7799 0.2410 0.5157; neighbours 1 Ga at 1.93 Å, 1 Fe at 1.97 Å, 4 Ca at 2.42–2.69 Å
O ×4 at 0.7556 0.7623 0.0153; neighbours 1 Ga at 1.94 Å, 1 Fe at 1.96 Å, 4 Ca at 2.43–2.68 Å
O ×4 at 0.8773 0.8968 0.2500; neighbours 2 Ga at 1.88 Å, 2 Ca at 2.33 Å
O ×4 at 0.7854 0.4705 0.3587; neighbours 2 Ga at 1.81–2.10 Å, 3 Ca at 2.30–2.99 Å
O ×4 at 0.4313 0.5297 0.8575; neighbours 1 Ga at 1.81 Å, 1 Fe at 2.12 Å, 3 Ca at 2.31–3.00 Å
Volume 217.9 Å³ per formula unit, formation energy -1120 kcal/mol

Li6V3P8O29
Space group P1 (No. 1), 92 atoms in the conventional cell
Cell: a = 9.558 Å, b = 9.588 Å, c = 13.807 Å, α = 90.71 °, β = 90.31 °, γ = 119.64 °
Li: neighbours 3 to 5 O at 1.79–2.45 Å
V: neighbours 6 O at 1.77–2.06 Å
P: neighbours 4 O at 1.47–1.62 Å
O: neighbours 1 to 2 P at 1.47–1.62 Å, 0 to 2 Li at 1.79–2.45 Å, 0 to 1 V at 1.77–2.06 Å
Volume 549.8 Å³ per formula unit, formation energy -2688 kcal/mol

TaS2
Space group R-3m (No. 166), 18 atoms in the conventional cell
Cell: a = 3.348 Å, c = 35.561 Å
Ta ×6 at 0.6667 0.3333 0.2511; neighbours 6 S at 2.46 Å
S ×6 at 0.6667 0.3333 0.1253; neighbours 3 Ta at 2.46 Å
S ×6 at 0.3333 0.6667 0.2940; neighbours 3 Ta at 2.46 Å
Volume 57.5 Å³ per formula unit, formation energy -79 kcal/mol

V3CP
Space group Cmcm (No. 63), 20 atoms in the conventional cell
Cell: a = 3.112 Å, b = 9.691 Å, c = 7.482 Å
V ×8 at 0.0000 0.3652 0.4449; neighbours 2 C at 2.07 Å, 3 P at 2.42–2.53 Å, 11 V at 2.74–3.25 Å
V ×4 at 0.0000 0.0658 0.2500; neighbours 2 C at 1.98 Å, 3 P at 2.34–3.09 Å, 12 V at 2.84–3.25 Å
P ×4 at 0.5000 0.2466 0.2500; neighbours 9 V at 2.34–3.09 Å
C ×4 at 0.0000 0.0000 0.5000; neighbours 6 V at 1.98–2.07 Å
Volume 56.4 Å³ per formula unit, formation energy -86 kcal/mol